Relaxed crystal structure (calculated, machine-learned potential, ±5 kJ/mol per atom)

GeSb
Space group I4mm (No. 107), 4 atoms in the conventional cell
Cell: a = 3.947 Å, c = 6.293 Å
Ge ×2 at 0.5000 0.5000 0.0374; neighbours 5 Sb at 2.68–2.83 Å
Sb ×2 at 0.0000 0.0000 0.9627; neighbours 5 Ge at 2.68–2.83 Å
Volume 49.0 Å³ per formula unit, formation energy 26 kJ/mol
Same arrangement of atoms: GeP, SnP, GeAs, SnSb